Relaxed crystal structure (computed, from a machine-learned potential, ±0.03 eV/atom)

LiCu2C2O7
Space group P1 (No. 1), 24 atoms in the conventional cell
Cell: a = 4.605 Å, b = 4.716 Å, c = 14.768 Å, α = 87.13 °, β = 82.90 °, γ = 62.28 °
Li ×1 at 0.4991 0.0028 0.5000; neighbours 6 O at 2.03–2.17 Å
Li ×1 at 0.0002 0.9979 0.9998; neighbours 6 O at 2.07–2.15 Å
Cu ×1 at 0.7328 0.6584 0.8626; neighbours 4 O at 1.84–1.98 Å
Cu ×1 at 0.0985 0.6841 0.6415; neighbours 4 O at 1.76–2.00 Å
Cu ×1 at 0.8998 0.3212 0.3584; neighbours 4 O at 1.76–2.00 Å
Cu ×1 at 0.2681 0.3377 0.1370; neighbours 4 O at 1.84–1.98 Å
C ×1 at 0.7910 0.3417 0.5879; neighbours 3 O at 1.27 Å
C ×1 at 0.3722 0.3275 0.9118; neighbours 3 O at 1.27–1.29 Å
C ×1 at 0.2072 0.6639 0.4120; neighbours 3 O at 1.27 Å
C ×1 at 0.6288 0.6678 0.0877; neighbours 3 O at 1.27–1.29 Å
O ×1 at 0.6483 0.0766 0.9116; neighbours 1 C at 1.27 Å, 1 Cu at 1.98 Å, 1 Li at 2.09 Å
O ×1 at 0.4648 0.3897 0.4123; neighbours 1 C at 1.29 Å, 1 Cu at 1.94 Å, 1 Li at 2.14 Å
O ×1 at 0.0759 0.3272 0.5907; neighbours 1 C at 1.29 Å, 1 Cu at 1.93 Å, 1 Li at 2.17 Å
O ×1 at 0.6421 0.3881 0.0857; neighbours 1 C at 1.29 Å, 1 Cu at 1.91 Å, 1 Li at 2.15 Å
O ×1 at 0.7720 0.0816 0.5844; neighbours 1 C at 1.27 Å, 1 Cu at 2.00 Å, 1 Li at 2.03 Å
O ×1 at 0.8936 0.6936 0.0874; neighbours 1 C at 1.28 Å, 1 Cu at 1.96 Å, 1 Li at 2.07 Å
O ×1 at 0.0226 0.2961 0.2400; neighbours 2 Cu at 1.76–1.84 Å
O ×1 at 0.9757 0.7061 0.7598; neighbours 2 Cu at 1.76–1.84 Å
O ×1 at 0.1078 0.3015 0.9114; neighbours 1 C at 1.28 Å, 1 Cu at 1.95 Å, 1 Li at 2.08 Å
O ×1 at 0.2262 0.9240 0.4156; neighbours 1 C at 1.27 Å, 1 Cu at 2.00 Å, 1 Li at 2.03 Å
O ×1 at 0.3592 0.6070 0.9136; neighbours 1 C at 1.29 Å, 1 Cu at 1.91 Å, 1 Li at 2.15 Å
O ×1 at 0.9224 0.6784 0.4091; neighbours 1 C at 1.29 Å, 1 Cu at 1.93 Å, 1 Li at 2.17 Å
O ×1 at 0.5335 0.6160 0.5877; neighbours 1 C at 1.29 Å, 1 Cu at 1.94 Å, 1 Li at 2.14 Å
O ×1 at 0.3521 0.9184 0.0890; neighbours 1 C at 1.27 Å, 1 Cu at 1.98 Å, 1 Li at 2.10 Å
Volume 140.9 Å³ per formula unit, formation energy -1.199 eV/atom

* * *

Relaxed crystal structures (±0.03 eV per atom)

### LiCuCO3
Space group P-6 (No. 174), 18 atoms in the conventional cell
Cell: a = 8.118 Å, c = 3.087 Å
Li ×3 at 0.2983 0.0044 0.5000; neighbours 4 O at 1.89–2.00 Å
Cu ×3 at 0.0014 0.6381 0.0000; neighbours 5 O at 2.12–2.22 Å
C ×1 at 0.3333 0.6667 0.5000; neighbours 3 O at 1.29 Å
C ×1 at 0.0000 0.0000 0.0000; neighbours 3 O at 1.29 Å
C ×1 at 0.6667 0.3333 0.5000; neighbours 3 O at 1.28 Å
O ×3 at 0.2283 0.7439 0.5000; neighbours 1 C at 1.29 Å, 1 Li at 1.90 Å, 2 Cu at 2.22 Å
O ×3 at 0.1805 0.0644 0.0000; neighbours 1 C at 1.29 Å, 2 Li at 2.00 Å, 1 Cu at 2.12 Å
O ×3 at 0.5846 0.4337 0.5000; neighbours 1 C at 1.28 Å, 1 Li at 1.89 Å, 2 Cu at 2.22 Å
Volume 58.7 Å³ per formula unit, formation energy -9.05 eV per formula unit

---

### Li3CuCPO7
Space group P2_1/m (No. 11), 26 atoms in the conventional cell
Cell: a = 5.026 Å, b = 6.115 Å, c = 8.417 Å, β = 101.75 °
Li ×4 at 0.7472 0.9892 0.2176; neighbours 5 O at 1.97–2.26 Å
Li ×2 at 0.6688 0.2500 0.5806; neighbours 5 O at 1.97–2.19 Å
Cu ×2 at 0.7340 0.7500 0.8170; neighbours 4 O at 1.90–2.01 Å
P ×2 at 0.7845 0.2500 0.9106; neighbours 4 O at 1.51–1.55 Å
C ×2 at 0.9041 0.7500 0.5198; neighbours 3 O at 1.28 Å
O ×2 at 0.8643 0.2500 0.3838; neighbours 1 C at 1.28 Å, 3 Li at 2.09–2.12 Å
O ×2 at 0.6818 0.7500 0.5741; neighbours 1 C at 1.29 Å, 1 Li at 1.97 Å, 1 Cu at 2.01 Å
O ×2 at 0.3124 0.7500 0.9309; neighbours 1 P at 1.51 Å, 2 Li at 2.01 Å
O ×4 at 0.3293 0.5561 0.2009; neighbours 1 P at 1.55 Å, 1 Cu at 1.90 Å, 2 Li at 2.09–2.19 Å
O ×2 at 0.0985 0.2500 0.9466; neighbours 1 P at 1.55 Å, 1 Cu at 2.00 Å, 2 Li at 2.26 Å
O ×2 at 0.8937 0.7500 0.3668; neighbours 1 C at 1.28 Å, 3 Li at 1.97–2.15 Å
Volume 126.6 Å³ per formula unit, formation energy -27.44 eV per formula unit

---

### Li2CuCPO7
Space group P2_1/m (No. 11), 24 atoms in the conventional cell
Cell: a = 4.901 Å, b = 6.189 Å, c = 8.271 Å, β = 93.22 °
Li ×4 at 0.7345 0.9835 0.2431; neighbours 6 O at 1.98–2.46 Å
Cu ×2 at 0.7044 0.7500 0.8451; neighbours 6 O at 1.90–2.08 Å
P ×2 at 0.7850 0.2500 0.9189; neighbours 4 O at 1.53–1.55 Å
C ×2 at 0.7691 0.7500 0.5503; neighbours 3 O at 1.24–1.30 Å
O ×2 at 0.9666 0.7500 0.6613; neighbours 1 C at 1.30 Å, 1 Cu at 2.05 Å, 2 Li at 2.32 Å
O ×2 at 0.5315 0.7500 0.6098; neighbours 1 C at 1.29 Å, 1 Cu at 2.08 Å, 2 Li at 2.46 Å
O ×4 at 0.3278 0.9449 0.1762; neighbours 1 P at 1.53 Å, 1 Cu at 1.90 Å, 1 Li at 2.05 Å
O ×2 at 0.3111 0.7500 0.9078; neighbours 1 P at 1.53 Å, 1 Cu at 2.02 Å, 2 Li at 2.07 Å
O ×2 at 0.1014 0.2500 0.9311; neighbours 1 P at 1.55 Å, 1 Cu at 2.03 Å, 2 Li at 2.22 Å
O ×2 at 0.8057 0.7500 0.4031; neighbours 1 C at 1.24 Å, 2 Li at 1.98 Å
Volume 125.2 Å³ per formula unit, formation energy -22.41 eV per formula unit